# Mixtures of solids and their lowest-energy products at 0 K (computed)

HoCl3 + PaCl5: no products of lower energy found
3 SnSe + 2 Sc = 3 Sn + Sc2Se3   -159 ± 7 kcal/mol
Pm2O3 + MgO: no products of lower energy found

---

P3N5 + NH3 → 3 PN2H   -1.02 ± 0.4 eV
Tc2O7 + Eu2O3: no products of lower energy found
CdTe + W: no products of lower energy found
3 PuS2 + 4 Pm → Pu + 4 PmS + 2 PuS   -11.51 ± 1.1 eV
Tb2Te3 + 2 Gd → Tb + 2 GdTe + TbTe   -1.25 ± 0.3 eV
Tc2O7 + Dy2O3: no products of lower energy found
SnBr4 + TcBr4: no products of lower energy found
B2S3 + HfS2: no products of lower energy found

---

OsSe2 + MnSe: no products of lower energy found

GdBr3 + Mn: no products of lower energy found

CdCl2 + Cu: no products of lower energy found

Yb2Se3 + ThSe2: no products of lower energy found

CoF2 + Ir: no products of lower energy found

KF + CoF2 -> KCoF3
Formation energies (eV): KF −5.888; CoF2 −6.976; KCoF3 −13.362.
ΔE = 1×(−13.362) − 1×(−5.888) − 1×(−6.976) ≈ −0.50 ± 0.04 eV

AcI3 + BI3: no products of lower energy found

EuCl2 + HoCl3: no products of lower energy found

---

3 Na2S + 2 Dy ⟶ 5 Na + DyS + NaDyS2
Formation energies (kJ/mol): Na2S -371.7; Dy 0.0; Na 0.0; DyS -441.8; NaDyS2 -824.0.
ΔE = 5×(0.0) + 1×(-441.8) + 1×(-824.0) − 3×(-371.7) − 2×(0.0) ≈ -151 ± 40 kJ/mol

GaBr3 + W: no products of lower energy found

ZrS2 + 2 PuS2 ⟶ Pu2S3 + ZrS3
Formation energies (kJ/mol): ZrS2 -504; PuS2 -522; Pu2S3 -1049; ZrS3 -549.
ΔE = 1×(-1049) + 1×(-549) − 1×(-504) − 2×(-522) = -50 ± 20 kJ/mol

---

NdI3 + Hg2I2: no products of lower energy found

HfTe2 + MnTe: no products of lower energy found

30 IrTe2 + 15 SiTe2 -> 34 Te + 3 Ir3Si5 + 7 Ir3Te8
Formation energies (eV): IrTe2 -0.98; SiTe2 0.08; Te 0.00; Ir3Si5 -4.60; Ir3Te8 -3.27.
ΔE = 34×(0.00) + 3×(-4.60) + 7×(-3.27) − 30×(-0.98) − 15×(0.08) = -8.49 ± 1.5 eV

HBr + AlBr3: no products of lower energy found

---

Er2Se3 + 2 Tm → Er + ErSe + 2 TmSe   −1.27 ± 0.3 eV
HoBr3 + FeBr3: no products of lower energy found
ReCl4 + BeCl2: no products of lower energy found
Na2Te + EuTe: no products of lower energy found